## Bond lengths by coordination number (calculated)

bond,neighbours,"average length, median (Å)","average length, middle 80% (Å)",crystals,example
Fe(II)–O,3,1.88,1.86–1.91,24,Rb2MgFe2O4
Fe(II)–O,4,2.01,1.97–2.05,135,Li2Fe2Si2O7
Fe(II)–O,5,2.08,2.04–2.12,59,LiFe5P3O13
Fe(II)–O,6,2.13,2.09–2.17,161,LiFe5P3O13
Fe(II)–O,8,2.28,2.27–2.37,4,Mg9Al8Fe3Si12O48